## Mixtures of solids and their lowest-energy products at 0 K (computed, machine-learned potential)

ZnSe + Ni: no products of lower energy found
XeF6 + 3 TcF4 → Xe + 3 TcF6   -4.17 ± 0.4 eV
MnO + Yb2O3: no products of lower energy found
KI + ThI4: no products of lower energy found
NbBr5 + MnBr2: no products of lower energy found
RhI3 + RbI: no products of lower energy found

* * *

## ZnCu3XSe4 in P-43m (No. 215): X = Al, Ga, In and Tl (±0.03 eV/atom)

ZnCu3AlSe4: a 5.641 Å; X–Se distance 2.42 Å; energy of formation -0.465 eV/atom. ZnCu3GaSe4: a 5.677 Å; X–Se distance 2.46 Å; energy of formation -0.329 eV/atom. ZnCu3InSe4: a 5.766 Å; X–Se distance 2.57 Å; energy of formation -0.305 eV/atom. ZnCu3TlSe4: a 5.817 Å; X–Se distance 2.62 Å; energy of formation -0.143 eV/atom.

* * *

## Crystal structures of Zn2SeS (±3 kJ/mol)

1) R3m, 84.3 Å³ per formula unit, relative energy 0.9 kJ/mol; a = 3.906 Å, c = 19.144 Å
   Zn (0.333, 0.667, 0.670): 1 S at 2.33 Å, 3 Se at 2.42 Å
   Zn (0.667, 0.333, 0.830): 3 S at 2.37 Å, 1 Se at 2.45 Å
   Se (0.667, 0.333, 0.958): 4 Zn at 2.42–2.45 Å
   S (0.333, 0.667, 0.792): 4 Zn at 2.33–2.37 Å
2) P-4m2, 84.3 Å³ per formula unit, relative energy 0.0 kJ/mol; a = 3.907 Å, c = 5.520 Å
   Zn (0.000, 0.500, 0.762): 2 S at 2.35 Å, 2 Se at 2.43 Å
   Se (0.500, 0.500, 0.500): 4 Zn at 2.43 Å
   S (0.000, 0.000, 0.000): 4 Zn at 2.35 Å

* * *

## Crystal structures of Zn4MnSe5 (±1.5 kcal/mol)

A) Cm, 231.4 Å³ per formula unit, energy above the lowest 0.0 kcal/mol
   Mn: 4 Se at 2.53 Å
   Zn: 4 Se at 2.45 Å
   Se: 2 to 4 Zn at 2.45 Å, 0 to 2 Mn at 2.53 Å

B) R3m, 231.1 Å³ per formula unit, energy above the lowest 0.3 kcal/mol
   Mn: 4 Se at 2.51–2.54 Å
   Zn: 4 Se at 2.45 Å
   Se: 1 to 4 Zn at 2.45 Å, 0 to 3 Mn at 2.51–2.54 Å

* * *

## Mixtures of solids and their lowest-energy products at 0 K

ZnSe + SrSe: no products of lower energy found
MgF2 + MoF6: no products of lower energy found
MoCl4 + TiCl4: no products of lower energy found
TlF3 + TaF5: no products of lower energy found
SnF4 + 4 K -> Sn + 4 KF   −10.64 ± 0.18 eV
BiF3 + WF6: no products of lower energy found
3 RbF + CoF3 -> Rb3CoF6   −1.42 ± 0.07 eV
2 NbBr5 + Hg2Br2 -> 2 HgBr2 + 2 NbBr4   −0.29 ± 0.12 eV
BaF2 + Fe: no products of lower energy found
2 BCl3 + 7 Ni -> 2 Ni2B + 3 NiCl2   −2.18 ± 0.3 eV

* * *

## TSi2 in I4/mmm (No. 139): T = Cr, Mo and W (±5 kJ/mol per atom)

compound,a (Å),c (Å),volume per formula unit (Å³),T–Si distance (Å),formation energy (kJ/mol)
CrSi2,3.082,7.509,35.7,2.50,-86
MoSi2,3.195,7.828,39.9,2.60,-133
WSi2,3.205,7.814,40.1,2.61,-85